## Ba4MgCu4O8 polymorphs (calculated, ±3 kcal/mol)

A) P-1, 356.3 Å³ per formula unit, relative energy 18.1 kcal/mol; a = 3.889 Å, b = 6.243 Å, c = 15.365 Å, α = 94.0 °, β = 91.5 °, γ = 106.5 °
   Ba: 5 O at 2.49–2.92 Å
   Mg: 4 O at 1.95–2.09 Å
   Cu: 2 to 3 O at 1.77–1.96 Å, 0 to 1 Cu at 2.46 Å
   O: 1 to 2 Cu at 1.77–1.96 Å, 1 to 4 Ba at 2.49–2.92 Å, 0 to 1 Mg at 1.95–2.09 Å
B) P2/m, 292.2 Å³ per formula unit, relative energy 0.0 kcal/mol; a = 6.018 Å, b = 3.397 Å, c = 14.375 Å, β = 96.2 °
   Ba: 6 to 8 O at 2.63–3.04 Å
   Mg: 4 O at 2.16 Å
   Cu: 2 to 3 O at 1.81–1.94 Å
   O: 1 to 2 Cu at 1.81–1.94 Å, 0 to 2 Mg at 2.16 Å, 2 to 4 Ba at 2.63–3.04 Å

* * *

## Ba4MgFe4O10 polymorphs (±12 kJ/mol)

a) P1, 289.0 Å³ per formula unit, energy above the lowest 137.7 kJ/mol; a = 5.972 Å, b = 6.236 Å, c = 8.776 Å, α = 104.3 °, β = 107.9 °, γ = 100.7 °
   Ba: 8 to 10 O at 2.55–3.54 Å
   Mg: 5 O at 1.98–2.19 Å
   Fe: 4 to 5 O at 1.85–2.29 Å
   O: 0 to 1 Mg at 1.98–2.19 Å, 1 to 2 Fe at 1.85–2.29 Å, 2 to 4 Ba at 2.55–3.54 Å

b) P1, 304.2 Å³ per formula unit, energy above the lowest 0.0 kJ/mol; a = 5.658 Å, b = 6.231 Å, c = 9.174 Å, α = 98.2 °, β = 107.9 °, γ = 90.2 °
   Ba: 8 O at 2.51–3.15 Å
   Mg: 4 O at 1.91–1.96 Å
   Fe: 3 to 4 O at 1.82–2.04 Å
   O: 1 to 2 Fe at 1.82–2.04 Å, 0 to 1 Mg at 1.91–1.96 Å, 2 to 4 Ba at 2.51–3.15 Å

c) P1, 296.7 Å³ per formula unit, energy above the lowest 68.1 kJ/mol; a = 6.030 Å, b = 6.207 Å, c = 8.833 Å, α = 109.8 °, β = 106.0 °, γ = 91.3 °
   Ba: 8 to 10 O at 2.60–3.63 Å
   Mg: 4 O at 1.91–2.01 Å
   Fe: 3 to 5 O at 1.83–2.15 Å
   O: 0 to 1 Mg at 1.91–2.01 Å, 1 to 2 Fe at 1.83–2.15 Å, 2 to 4 Ba at 2.60–3.63 Å